Crystal structures (computed, ±0.05 eV per atom)

### Li5Y2Sb4
Space group Cm (No. 8), 22 atoms in the conventional cell
Cell: a = 16.044 Å, b = 4.444 Å, c = 7.725 Å, β = 118.17 °
Li ×2 at 0.7393 0.5000 0.2147; neighbours 4 Li at 2.71–2.93 Å, 5 Sb at 2.87–3.16 Å, 2 Y at 3.37–3.74 Å
Li ×2 at 0.7402 0.0000 0.7821; neighbours 5 Li at 2.74–3.09 Å, 3 Sb at 2.90–3.01 Å, 2 Y at 3.37–3.70 Å
Li ×2 at 0.6775 0.5000 0.5080; neighbours 4 Sb at 2.70–2.84 Å, 3 Li at 2.87–2.90 Å, 3 Y at 3.55–3.61 Å
Li ×2 at 0.8300 0.5000 0.9951; neighbours 4 Sb at 2.66–2.87 Å, 3 Li at 2.71–2.74 Å, 3 Y at 3.52–3.58 Å
Li ×2 at 0.8216 0.0000 0.4911; neighbours 4 Sb at 2.68–2.78 Å, 3 Li at 2.93–3.09 Å, 3 Y at 3.60–3.63 Å
Y ×2 at 0.5033 0.0000 0.5020; neighbours 6 Sb at 3.10–3.15 Å, 7 Li at 3.37–3.74 Å, 6 Y at 4.44–4.47 Å
Y ×2 at 0.5010 0.5000 0.9975; neighbours 6 Sb at 3.08–3.11 Å, 6 Li at 3.37–3.70 Å, 6 Y at 4.44–4.47 Å
Sb ×2 at 0.8784 0.5000 0.7101; neighbours 4 Li at 2.66–2.84 Å, 3 Y at 3.10 Å
Sb ×2 at 0.8793 0.0000 0.2140; neighbours 6 Li at 2.68–3.16 Å, 3 Y at 3.11 Å
Sb ×2 at 0.6253 0.0000 0.2798; neighbours 5 Li at 2.71–3.07 Å, 3 Y at 3.09–3.15 Å
Sb ×2 at 0.6272 0.5000 0.7957; neighbours 5 Li at 2.70–2.90 Å, 3 Y at 3.08–3.13 Å
Volume 242.8 Å³ per formula unit, formation energy -9.94 eV per formula unit

---

### LiZnSb
Space group F-43m (No. 216), 12 atoms in the conventional cell
Cell: a = 6.310 Å
Li ×4 at 0.0000 0.0000 0.0000; neighbours 4 Sb at 2.73 Å
Zn ×4 at 0.5000 0.0000 0.0000; neighbours 4 Sb at 2.73 Å
Sb ×4 at 0.7500 0.7500 0.7500; neighbours 4 Zn at 2.73 Å, 4 Li at 2.73 Å
Volume 62.8 Å³ per formula unit, formation energy -1.35 eV per formula unit
Same arrangement of atoms: YOF, LiScSi

---

### LiZnSb
Space group P6_3mc (No. 186), 6 atoms in the conventional cell
Cell: a = 4.409 Å, c = 7.111 Å
Li ×2 at 0.0000 0.0000 0.1822; neighbours 3 Zn at 2.83 Å, 6 Sb at 2.95–3.28 Å
Zn ×2 at 0.6667 0.3333 0.5074; neighbours 4 Sb at 2.68–2.73 Å, 3 Li at 2.83 Å
Sb ×2 at 0.3333 0.6667 0.3915; neighbours 4 Zn at 2.68–2.73 Å, 6 Li at 2.95–3.28 Å
Volume 59.8 Å³ per formula unit, formation energy -1.36 eV per formula unit

---

### Li3Sc
Space group P2_1/m (No. 11), 8 atoms in the conventional cell
Cell: a = 7.360 Å, b = 3.145 Å, c = 7.428 Å, β = 92.36 °
Li ×2 at 0.8419 0.7500 0.9053; neighbours 8 Li at 3.02–3.15 Å, 3 Sc at 3.13–3.22 Å
Li ×2 at 0.9241 0.7500 0.3444; neighbours 9 Li at 2.98–3.15 Å, 2 Sc at 3.16 Å
Li ×2 at 0.3330 0.7500 0.4181; neighbours 9 Li at 3.04–3.15 Å, 3 Sc at 3.13–3.16 Å
Sc ×2 at 0.5924 0.2500 0.1638; neighbours 8 Li at 3.13–3.22 Å, 4 Sc at 3.15 Å
Volume 85.9 Å³ per formula unit, formation energy 0.54 eV per formula unit

---

### LiScSn
Space group F-43m (No. 216), 12 atoms in the conventional cell
Cell: a = 6.702 Å
Li ×4 at 0.2500 0.2500 0.7500; neighbours 4 Sc at 2.90 Å
Sc ×4 at 0.5000 0.5000 0.0000; neighbours 4 Li at 2.90 Å, 4 Sn at 2.90 Å
Sn ×4 at 0.7500 0.7500 0.2500; neighbours 4 Sc at 2.90 Å
Volume 75.2 Å³ per formula unit, formation energy -0.26 eV per formula unit
Same arrangement of atoms: PuOF, PrOF

---

### LiSc2Tc
Space group Fm-3m (No. 225), 16 atoms in the conventional cell
Cell: a = 6.570 Å
Li ×4 at 0.0000 0.0000 0.0000; neighbours 8 Sc at 2.84 Å, 6 Tc at 3.28 Å
Sc ×8 at 0.7500 0.2500 0.2500; neighbours 4 Li at 2.84 Å, 4 Tc at 2.84 Å, 6 Sc at 3.28 Å
Tc ×4 at 0.5000 0.5000 0.5000; neighbours 8 Sc at 2.84 Å, 6 Li at 3.28 Å
Volume 70.9 Å³ per formula unit, formation energy -0.20 eV per formula unit
Same arrangement of atoms: Ta2CrOs, HfCrAu2, LiZrPt2, Zr2PtAu